# Relaxed crystal structures (computed, ±0.05 eV/atom)

Ca4Rh3H12
Space group Im-3m (No. 229), 38 atoms in the conventional cell
Cell: a = 7.236 Å
Ca ×8 at 0.7500 0.7500 0.2500; neighbours 12 H at 2.56 Å
H ×12 at 0.0000 0.0000 0.7344; neighbours 1 Rh at 1.70 Å, 4 Ca at 2.56 Å
H ×12 at 0.0000 0.5000 0.2500; neighbours 2 Rh at 1.81 Å, 4 Ca at 2.56 Å
Rh ×6 at 0.0000 0.5000 0.5000; neighbours 6 H at 1.70–1.81 Å
Volume 189.5 Å³ per formula unit, formation energy -0.582 eV/atom

---

MgCe4Ti2O10
Space group P1 (No. 1), 17 atoms in the conventional cell
Cell: a = 5.444 Å, b = 6.583 Å, c = 7.303 Å, α = 74.57 °, β = 78.65 °, γ = 68.50 °
Ce ×1 at 0.5622 0.9245 0.2529; neighbours 8 O at 2.28–3.23 Å
Ce ×1 at 0.3796 0.5763 0.7656; neighbours 7 O at 2.33–2.71 Å
Ce ×1 at 0.5539 0.4391 0.2479; neighbours 8 O at 2.38–3.35 Å
Ce ×1 at 0.5372 0.0479 0.7353; neighbours 8 O at 2.29–3.18 Å
Mg ×1 at 0.0369 0.0206 0.4855; neighbours 5 O at 1.97–2.12 Å
Ti ×1 at 0.9912 0.4860 0.5051; neighbours 6 O at 1.93–2.23 Å
Ti ×1 at 0.0142 0.0744 0.9649; neighbours 5 O at 1.90–2.19 Å
O ×1 at 0.3043 0.1909 0.4367; neighbours 1 Mg at 2.07 Å, 1 Ti at 2.16 Å, 3 Ce at 2.36–2.52 Å
O ×1 at 0.0176 0.9173 0.7770; neighbours 1 Ti at 1.92 Å, 1 Mg at 2.05 Å, 3 Ce at 2.39–3.18 Å
O ×1 at 0.2577 0.6879 0.4563; neighbours 1 Mg at 2.12 Å, 1 Ti at 2.23 Å, 3 Ce at 2.33–2.66 Å
O ×1 at 0.8953 0.5907 0.2479; neighbours 1 Ti at 1.93 Å, 3 Ce at 2.28–3.35 Å
O ×1 at 0.3992 0.8133 0.0117; neighbours 1 Ti at 2.19 Å, 4 Ce at 2.37–2.71 Å
O ×1 at 0.5885 0.2382 0.9806; neighbours 1 Ti at 2.16 Å, 4 Ce at 2.39–2.58 Å
O ×1 at 0.1075 0.3407 0.7796; neighbours 2 Ti at 2.07–2.09 Å, 2 Ce at 2.45–2.48 Å
O ×1 at 0.7307 0.3073 0.5478; neighbours 1 Ti at 2.08 Å, 1 Mg at 2.10 Å, 3 Ce at 2.33–2.67 Å
O ×1 at 0.9313 0.0854 0.2280; neighbours 1 Ti at 1.90 Å, 1 Mg at 1.97 Å, 3 Ce at 2.49–3.23 Å
O ×1 at 0.6927 0.7595 0.5773; neighbours 1 Ti at 2.05 Å, 3 Ce at 2.29–2.45 Å
Volume 233.3 Å³ per formula unit, formation energy -3.331 eV/atom

---

Li7CoMn4O12
Space group P1 (No. 1), 24 atoms in the conventional cell
Cell: a = 5.023 Å, b = 5.733 Å, c = 7.527 Å, α = 100.76 °, β = 96.72 °, γ = 107.06 °
Li ×1 at 0.5014 0.0880 0.8431; neighbours 6 O at 2.01–2.17 Å
Li ×1 at 0.5060 0.5751 0.8386; neighbours 6 O at 2.00–2.27 Å
Li ×1 at 0.4998 0.2484 0.5009; neighbours 6 O at 1.98–2.16 Å
Li ×1 at 0.4923 0.7523 0.5002; neighbours 6 O at 1.97–2.24 Å
Li ×1 at 0.5080 0.4250 0.1537; neighbours 6 O at 2.03–2.21 Å
Li ×1 at 0.4956 0.9060 0.1610; neighbours 6 O at 2.00–2.18 Å
Li ×1 at 0.0008 0.5022 0.0008; neighbours 6 O at 2.01–2.06 Å
Mn ×1 at 0.9890 0.9947 0.9997; neighbours 6 O at 1.87–1.95 Å
Mn ×1 at 0.0017 0.1698 0.6705; neighbours 6 O at 1.91–2.10 Å
Mn ×1 at 0.0018 0.6647 0.6707; neighbours 6 O at 1.89–2.13 Å
Mn ×1 at 0.0100 0.3409 0.3291; neighbours 6 O at 1.86–1.99 Å
Co ×1 at 0.9998 0.8324 0.3309; neighbours 6 O at 1.90–1.96 Å
O ×1 at 0.2174 0.8022 0.9149; neighbours 2 Mn at 1.90–1.91 Å, 4 Li at 2.01–2.27 Å
O ×1 at 0.2254 0.2689 0.9124; neighbours 2 Mn at 1.91–1.95 Å, 4 Li at 2.02–2.11 Å
O ×1 at 0.2151 0.9480 0.5803; neighbours 1 Co at 1.94 Å, 2 Mn at 1.95–1.97 Å, 3 Li at 2.10–2.17 Å
O ×1 at 0.2498 0.4515 0.5632; neighbours 3 Mn at 1.90–2.11 Å, 3 Li at 1.97–2.18 Å
O ×1 at 0.2178 0.1180 0.2457; neighbours 2 Mn at 1.94 Å, 1 Co at 1.95 Å, 3 Li at 2.11–2.21 Å
O ×1 at 0.2248 0.6223 0.2594; neighbours 1 Mn at 1.86 Å, 1 Co at 1.93 Å, 4 Li at 2.00–2.19 Å
O ×1 at 0.7755 0.3774 0.7362; neighbours 2 Mn at 1.89–1.91 Å, 4 Li at 1.98–2.17 Å
O ×1 at 0.7474 0.8792 0.7713; neighbours 3 Mn at 1.87–2.13 Å, 3 Li at 2.00–2.15 Å
O ×1 at 0.7867 0.5456 0.4114; neighbours 2 Mn at 1.92–2.00 Å, 1 Co at 1.93 Å, 3 Li at 2.12–2.24 Å
O ×1 at 0.7856 0.0519 0.4181; neighbours 1 Co at 1.96 Å, 2 Mn at 1.96–1.99 Å, 3 Li at 2.14 Å
O ×1 at 0.7718 0.7304 0.0920; neighbours 1 Mn at 1.89 Å, 1 Co at 1.90 Å, 4 Li at 2.00–2.07 Å
O ×1 at 0.7765 0.2051 0.0959; neighbours 2 Mn at 1.88–1.93 Å, 4 Li at 2.05–2.13 Å
Volume 200.1 Å³ per formula unit, formation energy -2.098 eV/atom